Crystal structures of C6P2TeN2Cl2 (computed, machine-learned potential, ±2 kcal/mol)

a) P1, 254.0 Å³ per formula unit, energy above the lowest 0.0 kcal/mol; a = 8.665 Å, b = 10.396 Å, c = 11.535 Å, α = 87.6 °, β = 78.2 °, γ = 88.4 °
   Te: 1 N at 1.96–2.08 Å, 1 C at 2.08–2.13 Å
   P: 1 to 2 C at 1.67–1.90 Å, 1 to 2 N at 1.53–1.74 Å, 0 to 1 Cl at 2.02–2.31 Å
   C: 0 to 1 N at 1.24 Å, 1 to 2 C at 1.21–1.45 Å, 0 to 2 P at 1.67–1.90 Å, 0 to 1 Te at 2.08–2.13 Å, 0 to 1 Cl at 1.63–1.82 Å
   N: 1 to 2 P at 1.53–1.74 Å, 0 to 1 Te at 1.96–2.08 Å, 0 to 1 C at 1.24 Å
   Cl: 0 to 1 C at 1.63–1.82 Å, 0 to 1 P at 2.02–2.31 Å
b) P2_1/c, 246.9 Å³ per formula unit, energy above the lowest 55.4 kcal/mol; a = 12.514 Å, b = 6.171 Å, c = 13.418 Å, β = 107.6 °
   Te: 1 N at 1.99 Å, 1 C at 2.09 Å, 2 Cl at 2.49 Å
   P: 1 to 2 N at 1.55–1.65 Å, 0 to 3 C at 1.76 Å
   C: 2 C at 1.31–1.48 Å, 0 to 1 P at 1.76 Å, 0 to 1 Te at 2.09 Å
   N: 1 to 2 P at 1.55–1.65 Å, 0 to 1 Te at 1.99 Å
   Cl: 1 Te at 2.49 Å

Relaxed crystal structure (±0.7 kcal/mol per atom)

ZnCuTeCl2O3
Space group Pccn (No. 56), 64 atoms in the conventional cell
Cell: a = 10.127 Å, b = 15.505 Å, c = 7.407 Å
Zn ×8 at 0.4909 0.1175 0.3426; neighbours 2 O at 1.97–2.02 Å, 2 Cl at 2.22 Å
Cu ×8 at 0.2365 0.9529 0.3857; neighbours 4 O at 1.94–2.01 Å, 1 Cl at 2.75 Å
Te ×8 at 0.0140 0.5938 0.2023; neighbours 3 O at 1.88–1.90 Å
Cl ×8 at 0.7105 0.6227 0.0345; neighbours 1 Zn at 2.23 Å, 1 Cu at 2.75 Å
Cl ×8 at 0.4237 0.7824 0.8376; neighbours 1 Zn at 2.22 Å
O ×8 at 0.9438 0.4807 0.1881; neighbours 1 Te at 1.90 Å, 1 Cu at 1.95 Å, 1 Zn at 2.02 Å
O ×8 at 0.5833 0.0821 0.5639; neighbours 1 Te at 1.88 Å, 1 Cu at 1.94 Å, 1 Zn at 1.97 Å
O ×8 at 0.8130 0.4391 0.8632; neighbours 1 Te at 1.89 Å, 2 Cu at 1.94–2.01 Å
Volume 145.4 Å³ per formula unit, formation energy -225 kcal/mol

Crystal structures of MgCu3TeS3Cl (±1.4 kcal/mol)

a) P1, 179.5 Å³ per formula unit, energy above the lowest 12.3 kcal/mol; a = 4.327 Å, b = 6.345 Å, c = 7.250 Å, α = 64.9 °, β = 84.7 °, γ = 87.4 °
   Mg: 1 Cl at 2.50 Å, 3 S at 2.51–2.65 Å
   Cu: 2 S at 2.16–2.28 Å, 0 to 1 Cl at 2.46 Å, 0 to 1 Te at 2.77 Å
   Te: 2 S at 2.42–2.48 Å, 1 Cu at 2.77 Å
   S: 2 Cu at 2.16–2.28 Å, 0 to 2 Mg at 2.51–2.65 Å, 0 to 1 Te at 2.42–2.48 Å
   Cl: 2 Cu at 2.46 Å, 1 Mg at 2.50 Å

b) P1, 180.5 Å³ per formula unit, energy above the lowest 0.0 kcal/mol; a = 4.035 Å, b = 6.492 Å, c = 7.160 Å, α = 95.0 °, β = 104.2 °, γ = 93.6 °
   Mg: 2 Cl at 2.38 Å, 2 S at 2.40–2.43 Å
   Cu: 2 to 4 S at 2.20–2.96 Å, 0 to 1 Te at 2.58 Å, 0 to 1 Cl at 2.86 Å
   Te: 2 S at 2.44 Å, 1 Cu at 2.58 Å
   S: 2 to 4 Cu at 2.20–2.96 Å, 0 to 1 Te at 2.44 Å, 0 to 1 Mg at 2.40–2.43 Å
   Cl: 2 Mg at 2.38 Å, 1 Cu at 2.86 Å